Polymorphs of Li2CuCrO4 (calculated, machine-learned potential, ±5 kJ/mol)

1) I-4m2, 66.4 Å³ per formula unit, relative energy 15.8 kJ/mol; a = 3.988 Å, c = 8.355 Å
   Li (0.500, 0.000, 0.250): 6 O at 2.00–2.21 Å
   Li (0.500, 0.500, 0.500): 6 O at 2.00–2.24 Å
   Cr (0.000, 0.000, 0.500): 6 O at 1.93–2.00 Å
   Cu (0.000, 0.500, 0.250): 6 O at 1.97–2.00 Å
   O (0.000, 0.500, 0.014): 1 Cu at 1.97 Å, 2 Cr at 2.00 Å, 3 Li at 2.00–2.21 Å
   O (0.500, 0.500, 0.231): 1 Cr at 1.93 Å, 2 Cu at 2.00 Å, 3 Li at 2.00–2.24 Å

2) Imma, 68.2 Å³ per formula unit, relative energy 0.5 kJ/mol; a = 5.765 Å, b = 5.798 Å, c = 8.161 Å
   Li (0.750, 0.250, 0.750): 6 O at 2.12–2.13 Å
   Li (0.000, 0.500, 0.500): 6 O at 2.08 Å
   Cr (0.750, 0.750, 0.750): 6 O at 1.95–1.97 Å
   Cu (0.500, 0.000, 0.500): 6 O at 2.00 Å
   O (0.000, 0.982, 0.754): 2 Cr at 1.97 Å, 1 Cu at 2.01 Å, 3 Li at 2.08–2.12 Å
   O (0.739, 0.250, 0.489): 1 Cr at 1.95 Å, 2 Cu at 2.00 Å, 3 Li at 2.09–2.13 Å

3) P2/m, 68.3 Å³ per formula unit, relative energy 0.0 kJ/mol; a = 4.996 Å, b = 2.884 Å, c = 5.023 Å, β = 109.3 °
   Li (0.000, 0.000, 0.000): 6 O at 2.08 Å
   Li (0.500, 0.500, 0.000): 6 O at 2.12–2.14 Å
   Cr (0.000, 0.500, 0.500): 6 O at 1.95–1.97 Å
   Cu (0.500, 0.000, 0.500): 6 O at 2.00 Å
   O (0.237, 0.000, 0.728): 2 Cr at 1.97 Å, 1 Cu at 2.01 Å, 3 Li at 2.08–2.12 Å
   O (0.750, 0.500, 0.727): 1 Cr at 1.95 Å, 2 Cu at 2.00 Å, 3 Li at 2.10–2.14 Å


Crystal structure (±0.05 eV/atom)

### Mg6CrCu
Space group Amm2 (No. 38), 16 atoms in the conventional cell
Cell: a = 4.848 Å, b = 6.141 Å, c = 10.560 Å
Mg ×4 at 0.0000 0.2480 0.0831; neighbours 8 Mg at 3.01–3.10 Å, 2 Cu at 3.05–3.06 Å, 2 Cr at 3.05–3.06 Å
Mg ×4 at 0.5000 0.2473 0.9119; neighbours 8 Mg at 2.95–3.16 Å, 2 Cu at 2.98 Å, 2 Cr at 3.00 Å
Mg ×2 at 0.5000 0.5000 0.1728; neighbours 10 Mg at 2.95–3.16 Å, 2 Cu at 2.96 Å
Mg ×2 at 0.5000 0.5000 0.6710; neighbours 2 Cr at 2.97 Å, 10 Mg at 2.98–3.13 Å
Cr ×2 at 0.0000 0.5000 0.8329; neighbours 10 Mg at 2.97–3.06 Å, 2 Cu at 3.07 Å
Cu ×2 at 0.0000 0.5000 0.3334; neighbours 10 Mg at 2.96–3.06 Å, 2 Cr at 3.07 Å
Volume 157.2 Å³ per formula unit, formation energy 0.160 eV/atom


Polymorphs of Mg6CrCu (±1.2 kcal/mol)

1) Amm2, 156.0 Å³ per formula unit, relative energy 0.0 kcal/mol; a = 4.686 Å, b = 6.996 Å, c = 9.519 Å
   Mg (0.000, 0.262, 0.130): 2 Cu at 2.86–3.05 Å, 2 Cr at 2.88 Å, 9 Mg at 2.91–3.41 Å
   Mg (0.000, 0.500, 0.880): 10 Mg at 2.91–3.30 Å, 2 Cr at 3.18 Å
   Mg (0.500, 0.217, 0.872): 2 Cu at 2.79 Å, 9 Mg at 2.94–3.41 Å, 2 Cr at 2.95–2.98 Å
   Mg (0.500, 0.500, 0.636): 10 Mg at 2.94–3.30 Å
   Cr (0.500, 0.500, 0.106): 10 Mg at 2.88–3.18 Å
   Cu (0.000, 0.500, 0.375): 8 Mg at 2.79–3.05 Å

2) Amm2, 157.2 Å³ per formula unit, relative energy 3.0 kcal/mol; a = 4.848 Å, b = 6.141 Å, c = 10.560 Å
   Mg (0.000, 0.248, 0.083): 8 Mg at 3.01–3.10 Å, 2 Cu at 3.05–3.06 Å, 2 Cr at 3.05–3.06 Å
   Mg (0.500, 0.247, 0.912): 8 Mg at 2.95–3.16 Å, 2 Cu at 2.98 Å, 2 Cr at 3.00 Å
   Mg (0.500, 0.500, 0.173): 10 Mg at 2.95–3.16 Å, 2 Cu at 2.96 Å
   Mg (0.500, 0.500, 0.671): 2 Cr at 2.97 Å, 10 Mg at 2.98–3.13 Å
   Cr (0.000, 0.500, 0.833): 10 Mg at 2.97–3.06 Å, 2 Cu at 3.07 Å
   Cu (0.000, 0.500, 0.333): 10 Mg at 2.96–3.06 Å, 2 Cr at 3.07 Å


Polymorphs of CuCr8Fe3S16 (±7 meV/atom)

1) R3m, 488.5 Å³ per formula unit, relative energy 0 meV/atom
   Cr: 6 S at 2.37–2.42 Å
   Fe: 4 S at 2.29–2.31 Å
   Cu: 4 S at 2.28 Å
   S: 0 to 1 Fe at 2.29–2.31 Å, 3 Cr at 2.37–2.42 Å, 0 to 1 Cu at 2.28 Å

2) P-4m2, 488.5 Å³ per formula unit, relative energy 0 meV/atom
   Cr: 6 S at 2.38–2.42 Å
   Fe: 4 S at 2.29–2.31 Å
   Cu: 4 S at 2.29 Å
   S: 0 to 1 Fe at 2.29–2.31 Å, 3 Cr at 2.38–2.42 Å, 0 to 1 Cu at 2.29 Å


CuCrLS4, L = Ti, Zr and Hf, space group Cm (No. 8) (±3 kJ/mol per atom)

compound,a (Å),b (Å),c (Å),β (°),volume per formula unit (Å³),L–S distance (Å),energy of formation (kJ/mol)
CuCrTiS4,12.886,3.431,5.896,116.8,116.3,2.36,-688
CuCrZrS4,13.025,3.571,6.045,116.2,126.1,2.51,-760
CuCrHfS4,13.037,3.557,6.035,116.3,125.5,2.50,-771


Crystal structures (±0.03 eV per atom)

CuCr2S4
Space group P-1 (No. 2), 28 atoms in the conventional cell
Cell: a = 6.012 Å, b = 6.890 Å, c = 11.203 Å, α = 98.10 °, β = 95.77 °, γ = 90.02 °
Cr ×2 at 0.2903 0.6935 0.2503
Cr ×2 at 0.7429 0.8700 0.9866
Cr ×2 at 0.2028 0.5671 0.7447
Cr ×2 at 0.1888 0.0544 0.7360
Cu ×2 at 0.3376 0.2369 0.4288
Cu ×2 at 0.6974 0.3825 0.9994
S ×2 at 0.9332 0.6634 0.1252
S ×2 at 0.9300 0.1469 0.1194
S ×2 at 0.3084 0.7816 0.6196
S ×2 at 0.3561 0.2879 0.6367
S ×2 at 0.1531 0.9526 0.3696
S ×2 at 0.1390 0.4826 0.3646
S ×2 at 0.5401 0.0871 0.8733
S ×2 at 0.5683 0.5974 0.8613
Volume 114.3 Å³ per formula unit, formation energy -4.58 eV per formula unit

CuCr2S4
Space group P2/m (No. 10), 7 atoms in the conventional cell
Cell: a = 5.645 Å, b = 3.450 Å, c = 5.842 Å, β = 92.72 °
Cr ×1 at 0.0000 0.5000 0.5000
Cr ×1 at 0.0000 0.0000 0.0000
Cu ×1 at 0.5000 0.0000 0.0000
S ×2 at 0.7649 0.0000 0.3275
S ×2 at 0.7577 0.5000 0.8243
Volume 113.7 Å³ per formula unit, formation energy -4.82 eV per formula unit